Relaxed crystal structures (computed, from a machine-learned potential, ±3 kJ/mol per atom)

LiYF2
Space group P1 (No. 1), 16 atoms in the conventional cell
Cell: a = 6.563 Å, b = 6.787 Å, c = 6.812 Å, α = 62.65 °, β = 74.36 °, γ = 70.75 °
Li ×1; neighbours 1 F at 1.81 Å
Li ×1; neighbours 2 F at 1.81–1.87 Å
Li ×1; neighbours 3 F at 1.87–1.96 Å
Li ×1; neighbours 2 F at 1.85–2.01 Å
Y ×1; neighbours 5 F at 2.23–2.63 Å
Y ×1; neighbours 6 F at 2.27–2.42 Å
Y ×1; neighbours 5 F at 2.22–2.37 Å
Y ×1; neighbours 5 F at 2.22–2.49 Å
F ×1; neighbours 1 Li at 1.87 Å, 3 Y at 2.31–2.63 Å
F ×1; neighbours 1 Li at 1.81 Å, 3 Y at 2.36–2.49 Å
F ×1; neighbours 2 Li at 1.88–2.01 Å, 2 Y at 2.28–2.33 Å
F ×1; neighbours 1 Li at 1.81 Å, 2 Y at 2.22–2.27 Å
F ×1; neighbours 1 Li at 1.96 Å, 2 Y at 2.22 Å
F ×1; neighbours 3 Y at 2.30–2.43 Å
F ×1; neighbours 1 Li at 1.87 Å, 3 Y at 2.30–2.36 Å
F ×1; neighbours 1 Li at 1.85 Å, 3 Y at 2.26–2.37 Å
Volume 63.0 Å³ per formula unit, formation energy −1068 kJ/mol

---

LiYF4
Space group C2/c (No. 15), 24 atoms in the conventional cell
Cell: a = 7.239 Å, b = 10.694 Å, c = 5.126 Å, β = 134.76 °
Li ×4; neighbours 4 F at 1.88 Å
Y ×4; neighbours 8 F at 2.24–2.29 Å
F ×8; neighbours 1 Li at 1.88 Å, 2 Y at 2.24–2.29 Å
F ×8; neighbours 1 Li at 1.88 Å, 2 Y at 2.24–2.29 Å
Volume 70.4 Å³ per formula unit, formation energy −2360 kJ/mol

---

LiYF2
Space group I4_122 (No. 98), 32 atoms in the conventional cell
Cell: a = 7.262 Å, c = 10.120 Å
Li ×8; neighbours 4 F at 1.96–2.15 Å
Y ×8; neighbours 4 F at 2.29 Å
F ×8; neighbours 2 Li at 1.96 Å, 2 Y at 2.29 Å
F ×8; neighbours 2 Li at 2.15 Å, 2 Y at 2.29 Å
Volume 66.7 Å³ per formula unit, formation energy −1079 kJ/mol

---

Li3YF6
Space group C2/m (No. 12), 20 atoms in the conventional cell
Cell: a = 9.491 Å, b = 5.439 Å, c = 5.851 Å, β = 121.10 °
Li ×4; neighbours 5 F at 1.88–2.09 Å
Li ×2; neighbours 6 F at 2.02 Å
Y ×2; neighbours 6 F at 2.15–2.18 Å
F ×8; neighbours 3 Li at 1.88–2.02 Å, 1 Y at 2.18 Å
F ×4; neighbours 2 Li at 2.04–2.09 Å, 1 Y at 2.15 Å
Volume 129.3 Å³ per formula unit, formation energy −3413 kJ/mol